Crystal structures (computed, machine-learned potential, ±1.2 kcal/mol per atom)

### PaHgTe2
Space group Fm-3m (No. 225), 16 atoms in the conventional cell
Cell: a = 7.566 Å
Pa ×4 at 0.0000 0.0000 0.0000; neighbours 8 Te at 3.28 Å, 6 Hg at 3.78 Å
Hg ×4 at 0.5000 0.0000 0.0000; neighbours 8 Te at 3.28 Å, 6 Pa at 3.78 Å
Te ×8 at 0.7500 0.2500 0.7500; neighbours 4 Pa at 3.28 Å, 4 Hg at 3.28 Å
Volume 108.3 Å³ per formula unit, formation energy -55 kcal/mol

### MgCeRhIn3
Space group Pmma (No. 51), 12 atoms in the conventional cell
Cell: a = 8.225 Å, b = 4.312 Å, c = 7.358 Å
Ce ×2 at 0.7500 0.5000 0.8934; neighbours 1 Rh at 2.95 Å, 10 In at 3.30–3.47 Å, 2 Mg at 3.55 Å, 4 Ce at 4.31–4.40 Å
Mg ×2 at 0.5000 0.5000 0.5000; neighbours 2 Rh at 2.55 Å, 8 In at 3.01–3.16 Å, 2 Ce at 3.55 Å
In ×4 at 0.0574 0.0000 0.8070; neighbours 2 Rh at 2.78 Å, 4 In at 2.99–3.17 Å, 2 Mg at 3.16 Å, 4 Ce at 3.38–3.47 Å
In ×2 at 0.7500 0.0000 0.5538; neighbours 2 Rh at 2.88 Å, 4 Mg at 3.01 Å, 4 In at 3.09–3.14 Å, 2 Ce at 3.30 Å
Rh ×2 at 0.7500 0.5000 0.2941; neighbours 2 Mg at 2.55 Å, 6 In at 2.78–2.88 Å, 1 Ce at 2.95 Å
Volume 130.5 Å³ per formula unit, formation energy -87 kcal/mol